## Ternary chlorides from CsCl and chlorides of the 5d metals (computed, ±6 kJ/mol)

element,reaction,reaction energy per formula unit formed (kJ/mol)
Hf,HfCl4 + 2 CsCl = Cs2HfCl6,-150
W,WCl4 + 2 CsCl = Cs2WCl6,-107
Re,ReCl4 + 2 CsCl = Cs2ReCl6,-171


## Ternary chlorides from CsCl and chlorides of group 4 (±0.07 eV)

element: Ti, Zr, Hf
reaction: TiCl4 + 2 CsCl = Cs2TiCl6, ZrCl4 + 2 CsCl = Cs2ZrCl6, HfCl4 + 2 CsCl = Cs2HfCl6
reaction energy per formula unit formed (eV): -1.33, -1.49, -1.55
change in volume (%): -6.8, 0.5, 0.6


## Ternary fluorides from GeF4 and fluorides of the alkali metals (±1.5 kcal/mol)

| element | reaction | reaction energy per formula unit formed (kcal/mol) | change in volume (%) |
| --- | --- | --- | --- |
| Li | 2 LiF + GeF4 → Li2GeF6 | -30 | -18.0 |
| Na | 2 NaF + GeF4 → Na2GeF6 | -43 | -6.2 |
| K | 2 KF + GeF4 → K2GeF6 | -59 | -18.8 |
| Rb | 2 RbF + GeF4 → Rb2GeF6 | -65 | -17.1 |
| Cs | 2 CsF + GeF4 → Cs2GeF6 | -69 | -4.4 |


## Ternary fluorides from HfF4 and fluorides of the alkali metals

| element | reaction | energy per formula unit of product (kcal/mol) | change in volume (%) |
| --- | --- | --- | --- |
| K | 2 KF + HfF4 ⟶ K2HfF6 | -30 | -5.5 |
| Rb | 2 RbF + HfF4 ⟶ Rb2HfF6 | -32 | 2.8 |
| Cs | 2 CsF + HfF4 ⟶ Cs2HfF6 | -38 | 3.5 |


## Ternary iodides from CsI and iodides of group 4 (±0.07 eV)

element  reaction                reaction energy per formula unit formed (eV)
Ti       TiI4 + 2 CsI = Cs2TiI6  -0.47
Zr       ZrI4 + 2 CsI = Cs2ZrI6  -0.71
Hf       HfI4 + 2 CsI = Cs2HfI6  -0.78


## Ternary oxides from HfO2 and oxides of the alkali metals (±14 kJ/mol)

element	reaction	energy per formula unit of product (kJ/mol)
Li	2 Li2O + HfO2 → Li4HfO4	1
K	2 K2O + HfO2 → K4HfO4	-190
Cs	2 Cs2O + HfO2 → Cs4HfO4	-187